Relaxed crystal structure (computed, ±3 kJ/mol per atom)

KIn5S8
Space group C2/m (No. 12), 28 atoms in the conventional cell
Cell: a = 18.853 Å, b = 3.839 Å, c = 9.182 Å, β = 102.83 °
K ×2; neighbours 8 S at 3.22–3.68 Å
In ×4; neighbours 6 S at 2.56–2.76 Å
In ×4; neighbours 6 S at 2.41–3.23 Å
In ×2; neighbours 6 S at 2.60–2.62 Å
S ×4; neighbours 3 In at 2.56–2.59 Å, 2 K at 3.68 Å
S ×4; neighbours 3 In at 2.51–2.62 Å, 2 K at 3.22 Å
S ×4; neighbours 4 In at 2.50–2.76 Å
S ×4; neighbours 5 In at 2.41–3.23 Å
Volume 324.0 Å³ per formula unit, formation energy -1167 kJ/mol